# Crystal structures (calculated, ±1.2 kcal/mol per atom)

TcIr3
Space group P6_3/mmc (No. 194), 8 atoms in the conventional cell
Cell: a = 5.447 Å, c = 4.355 Å
Tc ×2; neighbours 12 Ir at 2.68–2.72 Å
Ir ×6; neighbours 4 Tc at 2.68–2.72 Å, 8 Ir at 2.69–2.73 Å
Volume 56.0 Å³ per formula unit, formation energy -16 kcal/mol
Same arrangement of atoms: Mn3Sb, Sm3Y, PdHg3, Sr3Eu

Tc3Ir
Space group P6_3/mmc (No. 194), 8 atoms in the conventional cell
Cell: a = 5.477 Å, c = 4.332 Å
Tc ×6; neighbours 8 Tc at 2.66–2.81 Å, 4 Ir at 2.71–2.74 Å
Ir ×2; neighbours 12 Tc at 2.71–2.74 Å
Volume 56.3 Å³ per formula unit, formation energy -22 kcal/mol
Same arrangement of atoms: Y3Ho, Co3Ga, Mg3Tl, Sr3Er

TcIr2Tl
Space group Fm-3m (No. 225), 16 atoms in the conventional cell
Cell: a = 6.370 Å
Tl ×4; neighbours 8 Ir at 2.76 Å, 6 Tc at 3.18 Å
Tc ×4; neighbours 8 Ir at 2.76 Å, 6 Tl at 3.18 Å
Ir ×8; neighbours 4 Tc at 2.76 Å, 4 Tl at 2.76 Å, 6 Ir at 3.18 Å
Volume 64.6 Å³ per formula unit, formation energy 52 kcal/mol
Same arrangement of atoms: Mn2NiGa, NaCa2Rh, Zr2RuCu, HfMnRh2

IrTe2
Space group Pa-3 (No. 205), 12 atoms in the conventional cell
Cell: a = 6.434 Å
Te ×8; neighbours 3 Ir at 2.65 Å, 1 Te at 2.99 Å
Ir ×4; neighbours 6 Te at 2.65 Å
Volume 66.6 Å³ per formula unit, formation energy -19 kcal/mol
Same arrangement of atoms: NiTe2, FeSe2, CoSe2, RuSe2